## JZrRu2 (Fm-3m), J = Gd, Dy, Ho, Tm and Lu (calculated, from a machine-learned potential, ±5 kJ/mol per atom)

compound,a (Å),volume per formula unit (Å³),J–Ru distance (Å),formation energy (kJ/mol)
GdZrRu2,6.639,73.1,2.87,-159
DyZrRu2,6.599,71.8,2.86,-191
HoZrRu2,6.585,71.4,2.85,-200
TmZrRu2,6.559,70.5,2.84,-212
LuZrRu2,6.533,69.7,2.83,-226


## EZrSb (I4/mmm), E = Gd, Tb, Dy, Ho, Er, Tm and Lu (±0.05 eV/atom)

| compound | a (Å) | c (Å) | volume per formula unit (Å³) | E–Sb distance (Å) | formation energy (eV/atom) |
| --- | --- | --- | --- | --- | --- |
| GdZrSb | 4.267 | 16.560 | 75.4 | 3.12 | -0.966 |
| TbZrSb | 4.256 | 16.450 | 74.5 | 3.10 | -0.963 |
| DyZrSb | 4.253 | 16.361 | 74.0 | 3.09 | -0.957 |
| HoZrSb | 4.246 | 16.302 | 73.5 | 3.08 | -0.953 |
| ErZrSb | 4.236 | 16.247 | 72.9 | 3.07 | -0.948 |
| TmZrSb | 4.234 | 16.185 | 72.5 | 3.06 | -0.928 |
| LuZrSb | 4.205 | 16.103 | 71.2 | 3.03 | -0.886 |